## Relaxed crystal structures (calculated, from a machine-learned potential, ±1.2 kcal/mol per atom)

LiMnP2O7
Space group P1 (No. 1), 88 atoms in the conventional cell
Cell: a = 9.533 Å, b = 9.615 Å, c = 10.774 Å, α = 89.61 °, β = 78.66 °, γ = 89.37 °
Li: neighbours 3 to 5 O at 1.79–2.25 Å
Mn: neighbours 6 O at 1.82–2.55 Å
P: neighbours 4 O at 1.45–1.62 Å
O: neighbours 1 to 2 P at 1.45–1.62 Å, 0 to 2 Li at 1.79–2.25 Å, 0 to 2 Mn at 1.82–2.55 Å
Volume 121.0 Å³ per formula unit, formation energy −607 kcal/mol

LiMnIr2
Space group Fm-3m (No. 225), 16 atoms in the conventional cell
Cell: a = 5.844 Å
Li ×4 at 0.0000 0.5000 0.5000; neighbours 8 Ir at 2.53 Å, 6 Mn at 2.92 Å
Mn ×4 at 0.5000 0.5000 0.5000; neighbours 8 Ir at 2.53 Å, 6 Li at 2.92 Å
Ir ×8 at 0.2500 0.7500 0.7500; neighbours 4 Mn at 2.53 Å, 4 Li at 2.53 Å, 6 Ir at 2.92 Å
Volume 49.9 Å³ per formula unit, formation energy −13 kcal/mol
Same arrangement of atoms: FeRhAl2, LiNiCd2, MgRh2Al, Nd2RuAg

Co3Fe5O16
Space group Cm (No. 8), 48 atoms in the conventional cell
Cell: a = 9.604 Å, b = 5.558 Å, c = 8.529 Å, β = 90.06 °
Fe ×2 at 0.6628 0.0000 0.5131; neighbours 6 O at 1.85–1.90 Å
Fe ×2 at 0.8342 0.0000 0.7889; neighbours 6 O at 1.83–1.88 Å
Fe ×2 at 0.3300 0.0000 0.0089; neighbours 6 O at 1.81–1.93 Å
Fe ×4 at 0.4166 0.7508 0.2887; neighbours 6 O at 1.85–1.89 Å
Co ×4 at 0.5852 0.7529 0.7905; neighbours 6 O at 1.86–1.89 Å
Co ×2 at 0.1689 0.0000 0.2899; neighbours 6 O at 1.87–1.89 Å
O ×4 at 0.5815 0.7508 0.4020; neighbours 2 Fe at 1.85 Å, 1 Co at 1.89 Å
O ×2 at 0.5200 0.0000 0.6615; neighbours 2 Co at 1.87 Å, 1 Fe at 1.87 Å
O ×2 at 0.6710 0.0000 0.9020; neighbours 1 Fe at 1.84 Å, 2 Co at 1.86 Å
O ×2 at 0.9988 0.0000 0.6808; neighbours 1 Fe at 1.83 Å, 2 Co at 1.88 Å
O ×2 at 0.9996 0.0000 0.1790; neighbours 2 Fe at 1.86 Å, 1 Co at 1.88 Å
O ×4 at 0.7411 0.7793 0.6580; neighbours 1 Co at 1.88 Å, 2 Fe at 1.88 Å
O ×2 at 0.1667 0.0000 0.9020; neighbours 1 Fe at 1.81 Å, 2 Co at 1.87 Å
O ×2 at 0.8311 0.0000 0.3992; neighbours 3 Fe at 1.87 Å
O ×4 at 0.2601 0.7790 0.1592; neighbours 2 Fe at 1.87–1.90 Å, 1 Co at 1.88 Å
O ×2 at 0.3360 0.0000 0.4020; neighbours 2 Fe at 1.86 Å, 1 Co at 1.87 Å
O ×4 at 0.4152 0.7514 0.9013; neighbours 2 Fe at 1.85 Å, 1 Co at 1.89 Å
O ×2 at 0.4815 0.0000 0.1573; neighbours 3 Fe at 1.89–1.93 Å
Volume 227.6 Å³ per formula unit, formation energy −620 kcal/mol

Sr3Y2Ge3O12
Space group Ia-3d (No. 230), 160 atoms in the conventional cell
Cell: a = 13.049 Å
Sr ×24 at 0.2500 0.8750 0.5000; neighbours 8 O at 2.54–2.67 Å
Y ×16 at 0.0000 0.0000 0.0000; neighbours 6 O at 2.24 Å
Ge ×24 at 0.3750 0.5000 0.7500; neighbours 4 O at 1.77 Å
O ×96 at 0.2106 0.5910 0.1979; neighbours 1 Ge at 1.77 Å, 1 Y at 2.24 Å, 2 Sr at 2.54–2.67 Å
Volume 277.7 Å³ per formula unit, formation energy −1409 kcal/mol
Same arrangement of atoms: Zn3Cu2Si3O12, Mg3Cu2Si3O12, Sr3Ga2Ge3O12, Na3Fe2Ge3O12